Polymorphs of Tm3Ni8Al (computed, machine-learned potential, ±1.9 kcal/mol)

1) P6_3/mmc, 172.0 Å³ per formula unit, relative energy 0.0 kcal/mol; a = 5.002 Å, c = 15.876 Å
   Tm (0.667, 0.333, 0.459): 12 Ni at 2.84–3.03 Å, 4 Tm at 3.17–3.32 Å
   Tm (0.667, 0.333, 0.250): 15 Ni at 2.89–3.18 Å, 3 Al at 2.89 Å, 2 Tm at 3.32 Å
   Al (0.667, 0.333, 0.750): 9 Ni at 2.44–2.89 Å, 3 Tm at 2.89 Å
   Ni (0.834, 0.668, 0.874): 6 Ni at 2.44–2.51 Å, 1 Al at 2.44 Å, 5 Tm at 2.84–3.18 Å
   Ni (0.000, 0.000, 0.750): 6 Ni at 2.44 Å, 3 Tm at 2.89 Å, 3 Al at 2.89 Å
   Ni (0.000, 0.000, 0.000): 6 Ni at 2.46 Å, 6 Tm at 2.96 Å
2) P6_3/mmc, 172.6 Å³ per formula unit, relative energy 5.0 kcal/mol; a = 5.011 Å, c = 15.874 Å
   Tm (0.667, 0.333, 0.455): 9 Ni at 2.81–3.05 Å, 3 Al at 2.98 Å, 4 Tm at 3.22–3.26 Å
   Tm (0.667, 0.333, 0.250): 18 Ni at 2.89–3.20 Å, 2 Tm at 3.26 Å
   Al (0.000, 0.000, 0.000): 6 Ni at 2.47 Å, 6 Tm at 2.98 Å
   Ni (0.831, 0.662, 0.875): 6 Ni at 2.44–2.54 Å, 1 Al at 2.47 Å, 5 Tm at 2.81–3.20 Å
   Ni (0.667, 0.333, 0.750): 9 Ni at 2.44–2.89 Å, 3 Tm at 2.89 Å
   Ni (0.000, 0.000, 0.750): 9 Ni at 2.47–2.89 Å, 3 Tm at 2.89 Å

* * *

Polymorphs of Tm3Np (±7 meV/atom)

A) Pm-3m, 114.6 Å³ per formula unit, relative energy 4 meV/atom
   Tm: 8 Tm at 3.43 Å, 4 Np at 3.43 Å
   Np: 12 Tm at 3.43 Å
B) I4/mmm, 114.6 Å³ per formula unit, relative energy 0 meV/atom
   Tm: 4 Np at 3.43 Å, 8 Tm at 3.43 Å
   Tm: 8 Tm at 3.43 Å, 4 Np at 3.44 Å
   Np: 12 Tm at 3.43 Å

* * *

Polymorphs of Tm3TaO7 (±7 kJ/mol)

A) Cmcm, 138.7 Å³ per formula unit, energy above the lowest 26.0 kJ/mol; a = 10.412 Å, b = 7.209 Å, c = 7.393 Å
   Tm (0.730, 0.714, 0.750): 7 O at 2.17–2.57 Å
   Tm (0.500, 0.000, 0.000): 8 O at 2.31–2.60 Å
   Ta (0.500, 0.500, 0.000): 6 O at 1.94–1.97 Å
   O (0.868, 0.479, 0.750): 4 Tm at 2.17–2.31 Å
   O (0.630, 0.305, 0.964): 1 Ta at 1.97 Å, 3 Tm at 2.25–2.60 Å
   O (0.500, 0.417, 0.250): 2 Ta at 1.94 Å, 2 Tm at 2.57 Å
B) Pnma, 140.6 Å³ per formula unit, energy above the lowest 16.6 kJ/mol; a = 7.316 Å, b = 10.399 Å, c = 7.394 Å
   Tm (0.514, 0.750, 0.793): 8 O at 2.28–3.19 Å
   Tm (0.751, 0.479, 0.965): 7 O at 2.20–2.55 Å
   Ta (0.498, 0.250, 0.749): 6 O at 1.92–2.03 Å
   O (0.538, 0.876, 0.045): 1 Ta at 2.03 Å, 3 Tm at 2.25–2.37 Å
   O (0.542, 0.390, 0.587): 1 Ta at 1.92 Å, 3 Tm at 2.23–3.19 Å
   O (0.749, 0.750, 0.342): 2 Ta at 1.93–1.97 Å, 2 Tm at 2.55 Å
   O (0.758, 0.883, 0.731): 4 Tm at 2.20–2.34 Å
C) C222_1, 141.0 Å³ per formula unit, energy above the lowest 0.0 kJ/mol; a = 7.398 Å, b = 10.361 Å, c = 7.358 Å
   Tm (0.733, 0.767, 0.257): 7 O at 2.18–2.41 Å
   Tm (0.970, 0.000, 0.000): 8 O at 2.29–2.90 Å
   Ta (0.502, 0.000, 0.500): 6 O at 1.92–2.02 Å
   O (0.000, 0.570, 0.750): 2 Ta at 1.98 Å, 2 Tm at 2.41 Å
   O (0.000, 0.861, 0.750): 4 Tm at 2.18–2.35 Å
   O (0.684, 0.871, 0.542): 1 Ta at 1.92 Å, 3 Tm at 2.22–2.90 Å
   O (0.000, 0.871, 0.250): 4 Tm at 2.25–2.29 Å
   O (0.294, 0.876, 0.525): 1 Ta at 2.02 Å, 3 Tm at 2.23–2.37 Å